## Crystal structures (computed, machine-learned potential, ±5 kJ/mol per atom)

Mg2Ti
Space group Cmcm (No. 63), 12 atoms in the conventional cell
Cell: a = 3.050 Å, b = 15.979 Å, c = 4.995 Å
Mg ×4 at 0.5000 0.9440 0.2500
Mg ×4 at 0.0000 0.7769 0.2500
Ti ×4 at 0.5000 0.6052 0.2500
Volume 60.9 Å³ per formula unit, formation energy 67 kJ/mol

SrZnSbF
Space group P4/nmm (No. 129), 8 atoms in the conventional cell, origin choice 2
Cell: a = 4.275 Å, c = 9.378 Å
Sr ×2 at 0.2500 0.2500 0.8615
Zn ×2 at 0.7500 0.2500 0.5000
Sb ×2 at 0.2500 0.2500 0.3215
F ×2 at 0.7500 0.2500 0.0000
Volume 85.7 Å³ per formula unit, formation energy -766 kJ/mol

YGa3
Space group P6_3/mmc (No. 194), 8 atoms in the conventional cell
Cell: a = 6.216 Å, c = 4.511 Å
Y ×2 at 0.3333 0.6667 0.7500
Ga ×6 at 0.1477 0.2954 0.2500
Volume 75.5 Å³ per formula unit, formation energy -234 kJ/mol